Crystal structure (calculated, machine-learned potential, ±0.07 eV per atom)

### ThTc2
Space group P6_3/mmc (No. 194), 12 atoms in the conventional cell
Cell: a = 5.321 Å, c = 9.416 Å
Th ×4 at 0.3333 0.6667 0.4367
Tc ×2 at 0.0000 0.0000 0.5000
Tc ×6 at 0.8312 0.1688 0.2500
Volume 57.7 Å³ per formula unit, formation energy -0.36 eV per formula unit